Crystal structures of PbSnTeSe (computed, ±7 meV/atom)

A) R3m, 118.6 Å³ per formula unit, relative energy 0 meV/atom
   Sn: 3 Se at 2.95 Å, 3 Te at 3.18 Å
   Te: 3 Pb at 3.15 Å, 3 Sn at 3.18 Å
   Pb: 3 Se at 3.13 Å, 3 Te at 3.15 Å
   Se: 3 Sn at 2.95 Å, 3 Pb at 3.13 Å

B) Pmm2, 122.3 Å³ per formula unit, relative energy 29 meV/atom
   Sn: 4 Se at 2.84–3.47 Å, 2 Te at 3.12 Å
   Te: 4 Pb at 3.10–3.19 Å, 2 Sn at 3.12 Å
   Pb: 4 Te at 3.10–3.19 Å, 2 Se at 3.11 Å
   Se: 4 Sn at 2.84–3.47 Å, 2 Pb at 3.11 Å